# Crystal structures (calculated, ±3 kJ/mol per atom)

### Li2Ti2Sb2O
Space group I4/mmm (No. 139), 14 atoms in the conventional cell
Cell: a = 4.066 Å, c = 14.815 Å
Li ×4 at 0.5000 0.5000 0.1716; neighbours 5 Sb at 2.82–2.92 Å, 4 Ti at 3.25 Å
Ti ×4 at 0.0000 0.5000 0.0000; neighbours 2 O at 2.03 Å, 4 Ti at 2.87 Å, 4 Sb at 2.88 Å, 4 Li at 3.25 Å
Sb ×4 at 0.5000 0.5000 0.3619; neighbours 5 Li at 2.82–2.92 Å, 4 Ti at 2.88 Å
O ×2 at 0.5000 0.5000 0.0000; neighbours 4 Ti at 2.03 Å
Volume 122.4 Å³ per formula unit, formation energy -855 kJ/mol

### Li4Ti3V3Sb2O16
Space group P1 (No. 1), 28 atoms in the conventional cell
Cell: a = 5.868 Å, b = 5.878 Å, c = 10.521 Å, α = 90.44 °, β = 90.07 °, γ = 119.87 °
Li ×1 at 0.6682 0.3389 0.1106; neighbours 4 O at 1.92–2.35 Å
Li ×1 at 0.0013 0.9997 0.0075; neighbours 4 O at 1.90–2.00 Å
Li ×1 at 0.0059 0.0056 0.5047; neighbours 4 O at 1.93–2.01 Å
Li ×1 at 0.3307 0.6649 0.6103; neighbours 4 O at 1.94–2.33 Å
Ti ×1 at 0.8307 0.1769 0.7770; neighbours 6 O at 1.84–2.10 Å, 1 V at 2.83 Å, 1 Ti at 2.85 Å
Ti ×1 at 0.3455 0.1775 0.7765; neighbours 6 O at 1.84–2.10 Å, 1 V at 2.83 Å, 1 Ti at 2.85 Å
Ti ×1 at 0.1717 0.3442 0.2733; neighbours 6 O at 1.86–2.11 Å, 2 V at 2.84 Å
V ×1 at 0.8282 0.6572 0.7849; neighbours 6 O at 1.95–2.07 Å, 2 Ti at 2.83 Å
V ×1 at 0.6568 0.8237 0.2859; neighbours 6 O at 1.94–2.06 Å, 1 V at 2.79 Å, 1 Ti at 2.84 Å
V ×1 at 0.1880 0.8347 0.2790; neighbours 6 O at 1.76–2.07 Å, 1 V at 2.79 Å, 1 Ti at 2.84 Å
Sb ×1 at 0.6715 0.3398 0.4796; neighbours 3 O at 2.02–2.04 Å
Sb ×1 at 0.3357 0.6718 0.9817; neighbours 3 O at 2.03 Å
O ×1 at 0.8400 0.1553 0.3906; neighbours 1 Li at 2.01 Å, 1 V at 2.01 Å, 1 Sb at 2.02 Å, 1 Ti at 2.10 Å
O ×1 at 0.5092 0.0190 0.6850; neighbours 2 Ti at 1.90 Å, 1 Li at 1.96 Å
O ×1 at 0.6576 0.3159 0.8879; neighbours 2 Ti at 1.97 Å, 1 V at 2.06 Å, 1 Li at 2.35 Å
O ×1 at 0.0038 0.0083 0.6878; neighbours 1 Li at 1.93 Å, 2 Ti at 1.97 Å, 1 V at 2.07 Å
O ×1 at 0.0062 0.0020 0.1882; neighbours 1 Li at 1.90 Å, 1 Ti at 1.95 Å, 2 V at 2.02–2.06 Å
O ×1 at 0.3145 0.1569 0.3929; neighbours 1 Li at 1.97 Å, 1 Sb at 2.03 Å, 1 V at 2.03 Å, 1 Ti at 2.11 Å
O ×1 at 0.9860 0.4858 0.6883; neighbours 1 Ti at 1.84 Å, 1 Li at 1.94 Å, 1 V at 1.95 Å
O ×1 at 0.4992 0.4862 0.6878; neighbours 1 Ti at 1.84 Å, 1 Li at 1.95 Å, 1 V at 1.96 Å
O ×1 at 0.1566 0.3129 0.8946; neighbours 1 Li at 2.00 Å, 1 Sb at 2.04 Å, 2 Ti at 2.07 Å
O ×1 at 0.8515 0.6924 0.3885; neighbours 2 V at 1.99–2.07 Å, 1 Li at 2.00 Å, 1 Sb at 2.04 Å
O ×1 at 0.4864 0.5026 0.1850; neighbours 1 Ti at 1.86 Å, 1 Li at 1.92 Å, 1 V at 1.94 Å
O ×1 at 0.0179 0.5074 0.1834; neighbours 1 Ti at 1.87 Å, 1 Li at 1.93 Å, 1 V at 1.94 Å
O ×1 at 0.3177 0.6531 0.3891; neighbours 2 V at 1.97–2.04 Å, 1 Ti at 1.98 Å, 1 Li at 2.33 Å
O ×1 at 0.6882 0.8441 0.8919; neighbours 1 Li at 2.00 Å, 1 V at 2.01 Å, 1 Sb at 2.03 Å, 1 Ti at 2.10 Å
O ×1 at 0.4784 0.9862 0.1886; neighbours 2 V at 1.76–2.02 Å, 1 Li at 1.98 Å
O ×1 at 0.1561 0.8439 0.8916; neighbours 1 Li at 1.99 Å, 1 V at 2.01 Å, 1 Sb at 2.03 Å, 1 Ti at 2.10 Å
Volume 314.7 Å³ per formula unit, formation energy -6838 kJ/mol

### Li6V5SbO12
Space group C2/c (No. 15), 96 atoms in the conventional cell
Cell: a = 5.192 Å, b = 8.994 Å, c = 20.489 Å, β = 94.85 °
Li ×8 at 0.8812 0.2501 0.3928; neighbours 4 O at 1.86–2.02 Å
Li ×8 at 0.1191 0.4167 0.6071; neighbours 4 O at 1.86–2.02 Å
Li ×8 at 0.6195 0.4167 0.1071; neighbours 4 O at 1.86–2.02 Å
V ×4 at 0.2500 0.7500 0.0000; neighbours 6 O at 2.07 Å
V ×8 at 0.7500 0.5833 0.0000; neighbours 6 O at 2.07 Å
V ×4 at 0.0000 0.5833 0.7500; neighbours 6 O at 2.03 Å
V ×4 at 0.5000 0.5834 0.2500; neighbours 6 O at 2.09 Å
Sb ×4 at 0.5000 0.7499 0.7500; neighbours 6 O at 1.97 Å
O ×8 at 0.4352 0.7500 0.5560; neighbours 3 Li at 2.02 Å, 3 V at 2.07 Å
O ×8 at 0.8379 0.2550 0.3020; neighbours 1 Li at 1.86 Å, 1 Sb at 1.97 Å, 2 V at 2.03–2.09 Å
O ×8 at 0.1354 0.4127 0.6980; neighbours 1 Li at 1.86 Å, 1 Sb at 1.97 Å, 2 V at 2.03–2.09 Å
O ×8 at 0.6504 0.4078 0.1980; neighbours 1 Li at 1.86 Å, 1 Sb at 1.97 Å, 2 V at 2.03–2.09 Å
O ×8 at 0.0645 0.4167 0.4438; neighbours 3 Li at 2.02 Å, 3 V at 2.08 Å
O ×8 at 0.5646 0.4167 0.9437; neighbours 3 Li at 2.02 Å, 3 V at 2.08 Å
Volume 238.4 Å³ per formula unit, formation energy -5318 kJ/mol

### Li4V5Sb3O16
Space group P1 (No. 1), 28 atoms in the conventional cell
Cell: a = 5.989 Å, b = 6.130 Å, c = 9.565 Å, α = 91.02 °, β = 90.34 °, γ = 118.96 °
Li ×1 at 0.6596 0.3283 0.8838; neighbours 4 O at 2.01–2.07 Å
Li ×1 at 0.0043 0.0487 0.9900; neighbours 4 O at 1.72–2.12 Å
Li ×1 at 0.9934 0.0112 0.4970; neighbours 4 O at 1.79–2.05 Å
Li ×1 at 0.3164 0.6477 0.4023; neighbours 4 O at 1.93–2.13 Å
V ×1 at 0.6690 0.3171 0.4887; neighbours 6 O at 1.96–2.21 Å
V ×1 at 0.3574 0.6771 0.9775; neighbours 6 O at 1.95–2.22 Å
V ×1 at 0.8372 0.1781 0.2185; neighbours 6 O at 1.91–2.15 Å
V ×1 at 0.6627 0.8313 0.7117; neighbours 6 O at 2.02–2.05 Å
V ×1 at 0.1675 0.3359 0.7139; neighbours 6 O at 2.01–2.07 Å
Sb ×1 at 0.8342 0.6790 0.1985; neighbours 5 O at 2.06–2.42 Å
Sb ×1 at 0.3494 0.1751 0.2167; neighbours 6 O at 1.98–2.04 Å
Sb ×1 at 0.1669 0.8302 0.7134; neighbours 6 O at 1.96–2.03 Å
O ×1 at 0.8425 0.6815 0.6006; neighbours 1 Sb at 2.00 Å, 2 V at 2.02–2.21 Å, 1 Li at 2.05 Å
O ×1 at 0.4803 0.4343 0.3672; neighbours 1 Sb at 1.98 Å, 1 V at 1.99 Å, 1 Li at 2.00 Å
O ×1 at 0.6497 0.2842 0.0948; neighbours 1 V at 1.95 Å, 2 Sb at 1.98–2.32 Å, 1 Li at 2.04 Å
O ×1 at 0.0134 0.0143 0.3107; neighbours 1 Li at 1.79 Å, 1 V at 1.99 Å, 2 Sb at 1.99–2.07 Å
O ×1 at 0.0074 0.0001 0.8122; neighbours 1 Li at 1.72 Å, 1 Sb at 1.96 Å, 2 V at 2.03–2.05 Å
O ×1 at 0.3180 0.1502 0.6070; neighbours 1 Li at 1.99 Å, 1 Sb at 2.02 Å, 2 V at 2.03–2.18 Å
O ×1 at 0.9490 0.4423 0.3550; neighbours 2 V at 1.91–1.96 Å, 1 Li at 1.98 Å, 1 Sb at 2.42 Å
O ×1 at 0.5078 0.0234 0.3358; neighbours 1 Sb at 1.99 Å, 2 V at 2.07–2.13 Å, 1 Li at 2.13 Å
O ×1 at 0.1759 0.8608 0.0922; neighbours 2 Sb at 2.04–2.08 Å, 1 Li at 2.12 Å, 1 V at 2.19 Å
O ×1 at 0.8319 0.1572 0.6100; neighbours 1 Li at 1.93 Å, 3 V at 2.01–2.05 Å
O ×1 at 0.4784 0.9612 0.8352; neighbours 1 Sb at 1.99 Å, 1 Li at 2.01 Å, 2 V at 2.02–2.07 Å
O ×1 at 0.0454 0.5334 0.8408; neighbours 1 Sb at 2.03 Å, 2 V at 2.07 Å, 1 Li at 2.07 Å
O ×1 at 0.3217 0.6649 0.6043; neighbours 1 Li at 1.93 Å, 1 Sb at 1.96 Å, 2 V at 2.05–2.07 Å
O ×1 at 0.6866 0.8637 0.0850; neighbours 1 Li at 1.92 Å, 2 V at 2.00–2.09 Å, 1 Sb at 2.06 Å
O ×1 at 0.4840 0.5307 0.8380; neighbours 3 V at 1.95–2.05 Å, 1 Li at 2.03 Å
O ×1 at 0.1902 0.3388 0.1072; neighbours 1 Li at 1.91 Å, 1 Sb at 1.99 Å, 2 V at 2.15–2.22 Å
Volume 307.1 Å³ per formula unit, formation energy -5766 kJ/mol